Sulfides of Cd (computed, ±3 kJ/mol per atom of the compound)

| compound | S per Cd | formation energy per Cd (kJ/mol) | formation energy per S (kJ/mol) |
| --- | --- | --- | --- |
| CdS | 1.00 | −155 | −155 |
| CdS2 | 2.00 | −148 | −74 |

CdS + S → CdS2: 6 ± 10 kJ/mol, or 6 per S

---

Selenides of Cd (±0.7 kcal/mol per atom of the compound)

{"compound": "CdSe", "Se per Cd": "1.00", "formation energy per Cd (kcal/mol)": "-35", "formation energy per Se (kcal/mol)": "-35"}
{"compound": "CdSe2", "Se per Cd": "2.00", "formation energy per Cd (kcal/mol)": "-33", "formation energy per Se (kcal/mol)": "-17"}

CdSe + Se -> CdSe2: 1 ± 3 kcal/mol, or 1 per Se